Crystal structures (computed, machine-learned potential, ±1.2 kcal/mol per atom)

### PrCo2Ga
Space group Pmma (No. 51), 8 atoms in the conventional cell
Cell: a = 5.295 Å, b = 3.709 Å, c = 6.835 Å
Pr ×2 at 0.7500 0.5000 0.6725
Ga ×2 at 0.7500 0.5000 0.1198
Co ×2 at 0.0000 0.0000 0.0000
Co ×2 at 0.7500 0.0000 0.3435
Volume 67.1 Å³ per formula unit, formation energy -21 kcal/mol

### PrCo10Ga3
Space group Fmm2 (No. 42), 112 atoms in the conventional cell
Cell: a = 11.234 Å, b = 11.272 Å, c = 11.604 Å
Pr ×8 at 0.7500 0.7500 0.7490
Ga ×8 at 0.3203 0.5000 0.6278
Ga ×8 at 0.0000 0.1811 0.8779
Ga ×8 at 0.1804 0.5000 0.8742
Co ×4 at 0.0000 0.5000 0.5015
Co ×4 at 0.0000 0.5000 0.9999
Co ×8 at 0.5000 0.3808 0.6750
Co ×8 at 0.8895 0.5000 0.6740
Co ×8 at 0.0000 0.6155 0.8189
Co ×8 at 0.6119 0.5000 0.8259
Co ×16 at 0.8193 0.6193 0.5027
Co ×16 at 0.6191 0.3197 0.5012
Co ×8 at 0.5000 0.8222 0.6185
Volume 183.7 Å³ per formula unit, formation energy -65 kcal/mol

### PrCo3Ga2
Space group P6/mmm (No. 191), 6 atoms in the conventional cell
Cell: a = 5.306 Å, c = 3.760 Å
Pr ×1 at 0.0000 0.0000 0.0000
Ga ×2 at 0.3333 0.6667 0.0000
Co ×3 at 0.5000 0.0000 0.5000
Volume 91.7 Å³ per formula unit, formation energy -52 kcal/mol
Same arrangement of atoms: ErRh3Si2, NdPt3Al2, ThNi3Al2